Crystal structure (calculated, machine-learned potential, ±0.05 eV/atom)

NaSr2Fe6As6
Space group C2/m (No. 12), 30 atoms in the conventional cell
Cell: a = 16.365 Å, b = 5.452 Å, c = 6.787 Å, β = 113.72 °
Na ×2 at 0.5000 0.5000 0.5000; neighbours 8 As at 3.22 Å, 8 Fe at 3.66 Å, 4 Sr at 3.81 Å
Sr ×4 at 0.6627 0.0000 0.4998; neighbours 8 As at 3.17–3.27 Å, 8 Fe at 3.63–3.68 Å, 2 Na at 3.81 Å, 2 Sr at 3.95 Å
Fe ×8 at 0.8332 0.2497 0.0002; neighbours 4 As at 2.38 Å, 4 Fe at 2.72 Å, 3 Sr at 3.63–3.68 Å, 1 Na at 3.66 Å
Fe ×4 at 0.0000 0.7505 0.0000; neighbours 4 As at 2.38 Å, 4 Fe at 2.72 Å, 2 Sr at 3.63 Å, 2 Na at 3.66 Å
As ×4 at 0.8791 0.0000 0.7759; neighbours 4 Fe at 2.38 Å, 3 Sr at 3.22–3.27 Å, 1 Na at 3.23 Å
As ×4 at 0.7125 0.5000 0.7752; neighbours 4 Fe at 2.38 Å, 1 Na at 3.22 Å, 3 Sr at 3.22–3.27 Å
As ×4 at 0.5462 0.0000 0.7767; neighbours 4 Fe at 2.38 Å, 2 Sr at 3.17 Å, 2 Na at 3.22 Å
Volume 277.2 Å³ per formula unit, formation energy -0.480 eV/atom

Crystal structure (±0.03 eV/atom)

### Na2In4SiS5O24
Space group P1 (No. 1), 108 atoms in the conventional cell
Cell: a = 8.599 Å, b = 8.623 Å, c = 22.616 Å, α = 89.27 °, β = 89.74 °, γ = 60.25 °
Na: neighbours 5 to 7 O at 2.22–2.93 Å
In: neighbours 6 O at 1.96–2.32 Å
Si: neighbours 4 O at 1.59–1.65 Å
S: neighbours 4 O at 1.44–1.49 Å
O: neighbours 0 to 1 Si at 1.59–1.65 Å, 0 to 2 In at 1.96–2.32 Å, 0 to 1 S at 1.44–1.49 Å, 0 to 1 Na at 2.22–2.93 Å
Volume 485.3 Å³ per formula unit, formation energy -1.879 eV/atom